Crystal structures (computed, ±0.03 eV per atom)

Er3B5O12
Space group Pmna (No. 53), 80 atoms in the conventional cell
Cell: a = 12.798 Å, b = 4.599 Å, c = 12.450 Å
Er ×8; neighbours 8 O at 2.17–2.59 Å
Er ×4; neighbours 8 O at 2.21–2.46 Å
B ×4; neighbours 4 O at 1.46–1.50 Å
B ×4; neighbours 4 O at 1.41–1.56 Å
B ×8; neighbours 4 O at 1.42–1.54 Å
B ×4; neighbours 4 O at 1.40–1.56 Å
O ×8; neighbours 2 B at 1.50–1.54 Å, 2 Er at 2.38–2.48 Å
O ×8; neighbours 2 B at 1.49–1.52 Å, 2 Er at 2.46–2.59 Å
O ×8; neighbours 2 B at 1.46–1.49 Å, 1 Er at 2.21 Å
O ×4; neighbours 2 B at 1.49 Å, 2 Er at 2.27 Å
O ×4; neighbours 1 B at 1.41 Å, 2 Er at 2.21 Å
O ×8; neighbours 1 B at 1.42 Å, 3 Er at 2.33–2.36 Å
O ×4; neighbours 2 B at 1.56 Å, 2 Er at 2.30 Å
O ×4; neighbours 1 B at 1.40 Å, 2 Er at 2.17 Å
Volume 183.2 Å³ per formula unit, formation energy −65.86 eV per formula unit

---

Ag6Si2O7
Space group P2_1 (No. 4), 60 atoms in the conventional cell
Cell: a = 5.289 Å, b = 9.707 Å, c = 15.863 Å, β = 91.31 °
Si ×2; neighbours 4 O at 1.62–1.67 Å
Si ×2; neighbours 4 O at 1.61–1.67 Å
Si ×2; neighbours 4 O at 1.62–1.65 Å
Si ×2; neighbours 4 O at 1.61–1.65 Å
Ag ×2; neighbours 3 O at 2.13–2.48 Å
Ag ×2; neighbours 3 O at 2.14–2.38 Å
Ag ×2; neighbours 3 O at 2.18–2.65 Å
Ag ×2; neighbours 4 O at 2.27–2.45 Å
Ag ×2; neighbours 4 O at 2.25–2.61 Å
Ag ×2; neighbours 3 O at 2.23–2.46 Å
Ag ×2; neighbours 4 O at 2.22–2.58 Å
Ag ×2; neighbours 4 O at 2.29–2.57 Å
Ag ×2; neighbours 3 O at 2.11–2.67 Å
Ag ×2; neighbours 3 O at 2.19–2.42 Å
Ag ×2; neighbours 3 O at 2.14–2.52 Å
Ag ×2; neighbours 3 O at 2.15–2.75 Å
O ×2; neighbours 1 Si at 1.62 Å, 3 Ag at 2.15–2.67 Å
O ×2; neighbours 1 Si at 1.62 Å, 4 Ag at 2.27–2.75 Å
O ×2; neighbours 1 Si at 1.63 Å, 3 Ag at 2.13–2.42 Å
O ×2; neighbours 2 Si at 1.67 Å, 1 Ag at 2.45 Å
O ×2; neighbours 1 Si at 1.61 Å, 2 Ag at 2.18–2.38 Å
O ×2; neighbours 1 Si at 1.62 Å, 3 Ag at 2.14–2.36 Å
O ×2; neighbours 1 Si at 1.64 Å, 3 Ag at 2.11–2.46 Å
O ×2; neighbours 1 Si at 1.62 Å, 3 Ag at 2.19–2.52 Å
O ×2; neighbours 1 Si at 1.62 Å, 3 Ag at 2.18–2.42 Å
O ×2; neighbours 1 Si at 1.64 Å, 4 Ag at 2.17–2.65 Å
O ×2; neighbours 2 Si at 1.65 Å, 1 Ag at 2.58 Å
O ×2; neighbours 1 Si at 1.61 Å, 3 Ag at 2.11–2.61 Å
O ×2; neighbours 1 Si at 1.63 Å, 3 Ag at 2.14–2.37 Å
O ×2; neighbours 1 Si at 1.64 Å, 4 Ag at 2.17–2.57 Å
Volume 203.5 Å³ per formula unit, formation energy −20.13 eV per formula unit